Crystal structures (calculated, ±3 kJ/mol per atom)

### NaBi3I2O4
Space group Amm2 (No. 38), 20 atoms in the conventional cell
Cell: a = 5.600 Å, b = 5.614 Å, c = 13.160 Å
Na ×2 at 0.5000 0.5000 0.1605; neighbours 4 O at 2.38 Å, 4 I at 3.47–3.55 Å
Bi ×2 at 0.0000 0.0000 0.1664; neighbours 4 O at 2.22 Å, 4 I at 3.52–3.59 Å
Bi ×2 at 0.0000 0.5000 0.3322; neighbours 4 O at 2.25 Å, 4 I at 3.53–3.61 Å
Bi ×2 at 0.5000 0.0000 0.3331; neighbours 4 O at 2.25 Å, 4 I at 3.53–3.60 Å
I ×2 at 0.0000 0.5000 0.0044; neighbours 2 Na at 3.47 Å, 6 Bi at 3.52–3.61 Å
I ×2 at 0.5000 0.5000 0.4956; neighbours 6 Bi at 3.53–3.59 Å, 2 Na at 3.55 Å
O ×8 at 0.2413 0.2406 0.2520; neighbours 3 Bi at 2.22–2.25 Å, 1 Na at 2.38 Å
Volume 206.9 Å³ per formula unit, formation energy -1183 kJ/mol

---

### Rb2NaBiI6
Space group Fm-3m (No. 225), 40 atoms in the conventional cell
Cell: a = 12.106 Å
Rb ×8 at 0.7500 0.7500 0.7500; neighbours 12 I at 4.28 Å
Na ×4 at 0.5000 0.0000 0.0000; neighbours 6 I at 3.03 Å
Bi ×4 at 0.0000 0.0000 0.0000; neighbours 6 I at 3.02 Å
I ×24 at 0.2496 0.0000 0.0000; neighbours 1 Bi at 3.02 Å, 1 Na at 3.03 Å, 4 Rb at 4.28 Å
Volume 443.6 Å³ per formula unit, formation energy -1050 kJ/mol

---

### Ni8Bi8SI
Space group P4 (No. 75), 18 atoms in the conventional cell
Cell: a = 9.706 Å, c = 4.180 Å
Ni ×4 at 0.0900 0.8177 0.5034; neighbours 1 S at 2.24 Å, 4 Ni at 2.55–2.61 Å, 4 Bi at 2.68–2.73 Å
Ni ×4 at 0.1929 0.9375 0.9992; neighbours 1 S at 2.23 Å, 4 Ni at 2.55–2.61 Å, 4 Bi at 2.69–2.72 Å
Bi ×4 at 0.3594 0.8766 0.5027; neighbours 4 Ni at 2.68–2.72 Å, 7 Bi at 3.44–3.64 Å
Bi ×4 at 0.1753 0.6610 0.9984; neighbours 4 Ni at 2.69–2.73 Å, 6 Bi at 3.44–3.64 Å
S ×1 at 0.0000 0.0000 0.2514; neighbours 8 Ni at 2.23 Å
I ×1 at 0.5000 0.5000 0.5225
Volume 393.8 Å³ per formula unit, formation energy -230 kJ/mol

---

### Bi3IO4
Space group P4/mmm (No. 123), 8 atoms in the conventional cell
Cell: a = 3.944 Å, c = 9.578 Å
Bi ×2 at 0.5000 0.5000 0.7356; neighbours 4 O at 2.24 Å, 4 I at 3.59 Å
Bi ×1 at 0.0000 0.0000 0.0000; neighbours 8 O at 2.46 Å
I ×1 at 0.0000 0.0000 0.5000; neighbours 8 Bi at 3.59 Å
O ×4 at 0.0000 0.5000 0.8466; neighbours 4 Bi at 2.24–2.46 Å
Volume 149.0 Å³ per formula unit, formation energy -856 kJ/mol

Crystal structure (±0.03 eV per atom)

SrBiIO2
Space group Cmcm (No. 63), 20 atoms in the conventional cell
Cell: a = 5.838 Å, b = 13.440 Å, c = 5.711 Å
Sr ×4 at 0.5000 0.0961 0.7500; neighbours 4 O at 2.49 Å, 4 I at 3.49–3.62 Å
Bi ×4 at 0.5000 0.4258 0.7500; neighbours 4 O at 2.20 Å, 4 I at 3.72–3.75 Å
I ×4 at 0.0000 0.2548 0.7500; neighbours 4 Sr at 3.49–3.62 Å, 4 Bi at 3.72–3.75 Å
O ×8 at 0.2698 0.5000 0.0000; neighbours 2 Bi at 2.20 Å, 2 Sr at 2.49 Å
Volume 112.0 Å³ per formula unit, formation energy -9.99 eV per formula unit